# Crystal structures (computed, ±0.05 eV/atom)

### CuH12CN6Cl4O
Space group Pbca (No. 61), 200 atoms in the conventional cell
Cell: a = 9.991 Å, b = 11.521 Å, c = 18.301 Å
Cu ×8 at 0.5090 0.2419 0.4836; neighbours 2 N at 1.99–2.05 Å, 3 Cl at 2.28–2.65 Å
H ×8 at 0.7645 0.3717 0.8868; neighbours 1 O at 0.98 Å
H ×8 at 0.7652 0.4435 0.8147; neighbours 1 O at 0.97 Å
H ×8 at 0.4323 0.1398 0.6768; neighbours 1 N at 1.02 Å
H ×8 at 0.4644 0.0504 0.5572; neighbours 1 N at 1.02 Å
H ×8 at 0.3330 0.1385 0.5637; neighbours 1 N at 1.02 Å
H ×8 at 0.6466 0.4611 0.5213; neighbours 1 N at 1.03 Å
H ×8 at 0.5929 0.5016 0.6022; neighbours 1 N at 1.03 Å
H ×8 at 0.7309 0.4151 0.5940; neighbours 1 N at 1.04 Å
H ×8 at 0.6094 0.4010 0.7083; neighbours 1 N at 1.02 Å
H ×8 at 0.6534 0.2885 0.7993; neighbours 1 N at 1.06 Å
H ×8 at 0.4989 0.2286 0.7829; neighbours 1 N at 1.03 Å
H ×8 at 0.6417 0.1674 0.7494; neighbours 1 N at 1.04 Å
C ×8 at 0.5405 0.2763 0.6344; neighbours 3 N at 1.31–1.35 Å
N ×8 at 0.4830 0.1710 0.6324; neighbours 1 H at 1.02 Å, 1 C at 1.34 Å, 1 N at 1.41 Å
N ×8 at 0.4354 0.1349 0.5633; neighbours 2 H at 1.02 Å, 1 N at 1.41 Å, 1 Cu at 2.05 Å
N ×8 at 0.5511 0.3339 0.5730; neighbours 1 C at 1.31 Å, 1 N at 1.42 Å, 1 Cu at 1.99 Å
N ×8 at 0.6351 0.4328 0.5745; neighbours 3 H at 1.03 Å, 1 N at 1.42 Å
N ×8 at 0.5904 0.3151 0.6984; neighbours 1 H at 1.02 Å, 1 C at 1.35 Å, 1 N at 1.41 Å
N ×8 at 0.5919 0.2441 0.7609; neighbours 3 H at 1.03–1.06 Å, 1 N at 1.41 Å
Cl ×8 at 0.7445 0.1403 0.5011; neighbours 1 Cu at 2.65 Å
Cl ×8 at 0.5983 0.3820 0.4081; neighbours 1 Cu at 2.30 Å
Cl ×8 at 0.4363 0.1245 0.3919; neighbours 1 Cu at 2.28 Å
Cl ×8 at 0.8251 0.0737 0.7304
O ×8 at 0.7731 0.3651 0.8335; neighbours 2 H at 0.97 Å
Volume 263.3 Å³ per formula unit, formation energy -0.385 eV/atom

### KYF4
Space group P3_2 (No. 145), 108 atoms in the conventional cell
Cell: a = 13.975 Å, c = 10.112 Å
K ×3 at 0.9533 0.7328 0.3117; neighbours 8 F at 2.59–2.85 Å
K ×3 at 0.9348 0.2183 0.3399; neighbours 8 F at 2.51–3.05 Å
K ×3 at 0.2630 0.3880 0.3164; neighbours 8 F at 2.55–2.92 Å
K ×3 at 0.2937 0.8980 0.3454; neighbours 8 F at 2.57–2.99 Å
K ×3 at 0.6071 0.5419 0.3474; neighbours 8 F at 2.56–2.85 Å
K ×3 at 0.6152 0.0501 0.3174; neighbours 8 F at 2.58–3.04 Å
Y ×3 at 0.7594 0.8660 0.3327; neighbours 7 F at 2.15–2.28 Å
Y ×3 at 0.4489 0.7152 0.3450; neighbours 7 F at 2.19–2.25 Å
Y ×3 at 0.4262 0.2210 0.3210; neighbours 7 F at 2.15–2.28 Å
Y ×3 at 0.1161 0.0566 0.3388; neighbours 7 F at 2.20–2.26 Å
Y ×3 at 0.0919 0.5470 0.3399; neighbours 7 F at 2.15–2.27 Å
Y ×3 at 0.7821 0.3962 0.3150; neighbours 7 F at 2.19–2.25 Å
F ×3 at 0.8011 0.8669 0.5511; neighbours 2 Y at 2.21–2.28 Å, 2 K at 2.84 Å
F ×3 at 0.8094 0.9300 0.1249; neighbours 2 Y at 2.20–2.25 Å, 2 K at 2.85–3.05 Å
F ×3 at 0.3792 0.7870 0.2030; neighbours 2 Y at 2.23 Å, 1 K at 2.79 Å
F ×3 at 0.4011 0.6712 0.0133; neighbours 2 Y at 2.20–2.22 Å, 1 K at 2.92 Å
F ×3 at 0.4648 0.2618 0.1037; neighbours 2 Y at 2.22–2.27 Å, 2 K at 2.82–2.85 Å
F ×3 at 0.4796 0.2119 0.5299; neighbours 2 Y at 2.19–2.27 Å, 2 K at 2.86–3.04 Å
F ×3 at 0.0709 0.0109 0.0047; neighbours 2 Y at 2.20–2.22 Å, 1 K at 2.85 Å
F ×3 at 0.8819 0.9190 0.8631; neighbours 2 Y at 2.23 Å, 1 K at 2.85 Å
F ×3 at 0.1479 0.6103 0.1320; neighbours 2 Y at 2.19–2.26 Å, 2 K at 2.92–2.99 Å
F ×3 at 0.1303 0.5440 0.5578; neighbours 2 Y at 2.22–2.27 Å, 2 K at 2.77–2.89 Å
F ×3 at 0.7460 0.4511 0.1225; neighbours 2 Y at 2.24 Å, 1 K at 2.84 Å
F ×3 at 0.6543 0.2596 0.9829; neighbours 2 Y at 2.20–2.22 Å, 1 K at 2.75 Å
F ×3 at 0.9593 0.2345 0.5935; neighbours 1 Y at 2.15 Å, 3 K at 2.56–2.62 Å
F ×3 at 0.9173 0.1948 0.0844; neighbours 2 Y at 2.23 Å, 2 K at 2.60–2.80 Å
F ×3 at 0.9773 0.7551 0.0553; neighbours 1 Y at 2.15 Å, 3 K at 2.56–2.61 Å
F ×3 at 0.2635 0.1918 0.2321; neighbours 2 Y at 2.26–2.28 Å, 2 K at 2.59–2.87 Å
F ×3 at 0.2688 0.8750 0.0929; neighbours 2 Y at 2.24–2.25 Å, 2 K at 2.57–2.77 Å
F ×3 at 0.3127 0.9105 0.5981; neighbours 1 Y at 2.15 Å, 3 K at 2.51–2.58 Å
F ×3 at 0.6010 0.8451 0.2406; neighbours 2 Y at 2.25–2.28 Å, 2 K at 2.63–2.88 Å
F ×3 at 0.2922 0.4115 0.0596; neighbours 1 Y at 2.15 Å, 3 K at 2.60–2.64 Å
F ×3 at 0.6380 0.0594 0.0633; neighbours 1 Y at 2.15 Å, 3 K at 2.55–2.60 Å
F ×3 at 0.4645 0.4079 0.9050; neighbours 2 Y at 2.25 Å, 2 K at 2.60–2.79 Å
F ×3 at 0.5866 0.5161 0.0919; neighbours 2 Y at 2.25–2.27 Å, 2 K at 2.60–2.90 Å
F ×3 at 0.6326 0.5436 0.6031; neighbours 1 Y at 2.15 Å, 3 K at 2.58–2.61 Å
Volume 95.0 Å³ per formula unit, formation energy -4.021 eV/atom

### Fe2RhS4
Space group Imma (No. 74), 28 atoms in the conventional cell
Cell: a = 6.804 Å, b = 6.985 Å, c = 9.786 Å
Fe ×4 at 0.0000 0.2500 0.3715; neighbours 4 S at 2.30 Å
Fe ×4 at 0.7500 0.7500 0.2500; neighbours 6 S at 2.31 Å
Rh ×4 at 0.5000 0.0000 0.5000; neighbours 6 S at 2.35 Å
S ×8 at 0.7312 0.7500 0.4859; neighbours 2 Fe at 2.30 Å, 2 Rh at 2.35 Å
S ×8 at 0.5000 0.9758 0.2596; neighbours 3 Fe at 2.31–2.32 Å, 1 Rh at 2.36 Å
Volume 116.3 Å³ per formula unit, formation energy -0.478 eV/atom

### FeB
Space group Pnma (No. 62), 8 atoms in the conventional cell
Cell: a = 5.468 Å, b = 2.928 Å, c = 4.032 Å
Fe ×4 at 0.1775 0.7500 0.8796; neighbours 7 B at 2.15–2.18 Å, 10 Fe at 2.61–2.93 Å
B ×4 at 0.0337 0.7500 0.3834; neighbours 2 B at 1.78 Å, 7 Fe at 2.15–2.18 Å
Volume 16.1 Å³ per formula unit, formation energy -0.267 eV/atom

### ZnGeAs2
Space group P-4m2 (No. 115), 4 atoms in the conventional cell
Cell: a = 3.957 Å, c = 5.686 Å
Zn ×1 at 0.5000 0.5000 0.0000; neighbours 4 As at 2.42 Å
Ge ×1 at 0.0000 0.0000 0.5000; neighbours 4 As at 2.45 Å
As ×2 at 0.5000 0.0000 0.7546; neighbours 2 Zn at 2.42 Å, 2 Ge at 2.45 Å
Volume 89.0 Å³ per formula unit, formation energy -0.191 eV/atom

### Rb2WBr6
Space group Fm-3m (No. 225), 36 atoms in the conventional cell
Cell: a = 10.407 Å
Rb ×8 at 0.2500 0.2500 0.7500; neighbours 12 Br at 3.68 Å
W ×4 at 0.5000 0.0000 0.5000; neighbours 6 Br at 2.53 Å
Br ×24 at 0.5000 0.2569 0.0000; neighbours 1 W at 2.53 Å, 4 Rb at 3.68 Å
Volume 281.8 Å³ per formula unit, formation energy -1.236 eV/atom

### CsAg5Se3
Space group P4_2/mnm (No. 136), 36 atoms in the conventional cell
Cell: a = 13.944 Å, c = 4.345 Å
Cs ×4 at 0.6144 0.6144 0.0000; neighbours 8 Se at 3.66–3.69 Å
Ag ×4 at 0.1741 0.1741 0.5000; neighbours 4 Se at 2.66–2.90 Å
Ag ×8 at 0.4838 0.1084 0.0000; neighbours 3 Se at 2.63–2.74 Å
Ag ×8 at 0.2811 0.0781 0.0000; neighbours 4 Se at 2.59–2.90 Å
Se ×4 at 0.9039 0.9039 0.0000; neighbours 4 Ag at 2.59–2.66 Å, 4 Cs at 3.66 Å
Se ×8 at 0.3817 0.1721 0.5000; neighbours 7 Ag at 2.63–2.90 Å, 2 Cs at 3.69 Å
Volume 211.2 Å³ per formula unit, formation energy -0.420 eV/atom

### CaFeVP4O14
Space group P1 (No. 1), 21 atoms in the conventional cell
Cell: a = 4.812 Å, b = 7.140 Å, c = 7.859 Å, α = 89.45 °, β = 88.99 °, γ = 72.73 °
Ca ×1 at 0.1868 0.2493 0.9496; neighbours 7 O at 2.31–2.80 Å
V ×1 at 0.2136 0.2661 0.5017; neighbours 6 O at 1.94–2.10 Å
Fe ×1 at 0.7677 0.7368 0.0107; neighbours 6 O at 1.93–2.11 Å
P ×1 at 0.3843 0.5103 0.2057; neighbours 4 O at 1.49–1.64 Å
P ×1 at 0.2149 0.8755 0.7656; neighbours 4 O at 1.50–1.58 Å
P ×1 at 0.7745 0.1142 0.2662; neighbours 4 O at 1.50–1.64 Å
P ×1 at 0.6032 0.4888 0.6981; neighbours 4 O at 1.49–1.60 Å
O ×1 at 0.0500 0.1736 0.2867; neighbours 1 P at 1.52 Å, 1 V at 2.07 Å, 1 Ca at 2.80 Å
O ×1 at 0.1513 0.0684 0.6707; neighbours 1 P at 1.51 Å, 1 V at 2.01 Å, 1 Ca at 2.59 Å
O ×1 at 0.1554 0.5502 0.0677; neighbours 1 P at 1.52 Å, 1 Fe at 2.00 Å, 1 Ca at 2.31 Å
O ×1 at 0.2675 0.4922 0.3806; neighbours 1 P at 1.50 Å, 1 V at 1.95 Å
O ×1 at 0.3911 0.3665 0.7114; neighbours 1 P at 1.53 Å, 1 V at 2.10 Å, 1 Ca at 2.36 Å
O ×1 at 0.6060 0.1066 0.4277; neighbours 1 P at 1.50 Å, 1 V at 1.97 Å
O ×1 at 0.5663 0.2872 0.1467; neighbours 2 P at 1.64 Å, 1 Ca at 2.49 Å
O ×1 at 0.4261 0.7098 0.6530; neighbours 2 P at 1.58–1.60 Å
O ×1 at 0.3786 0.9003 0.9263; neighbours 1 P at 1.54 Å, 1 Fe at 2.01 Å, 1 Ca at 2.39 Å
O ×1 at 0.5804 0.6374 0.1978; neighbours 1 P at 1.49 Å, 1 Fe at 1.95 Å
O ×1 at 0.7435 0.4916 0.8707; neighbours 1 P at 1.53 Å, 1 Fe at 2.11 Å, 1 Ca at 2.40 Å
O ×1 at 0.8212 0.4261 0.5565; neighbours 1 P at 1.49 Å, 1 V at 1.94 Å
O ×1 at 0.8294 0.9413 0.1499; neighbours 1 P at 1.50 Å, 1 Fe at 1.93 Å
O ×1 at 0.9436 0.8207 0.8066; neighbours 1 P at 1.50 Å, 1 Fe at 1.97 Å
Volume 257.8 Å³ per formula unit, formation energy -2.594 eV/atom


# Crystal structures (±0.03 eV per atom)

BaYI5
Space group P2_1 (No. 4), 28 atoms in the conventional cell
Cell: a = 8.278 Å, b = 13.709 Å, c = 10.575 Å, β = 97.10 °
Ba ×2 at 0.9572 0.0502 0.1749; neighbours 8 I at 3.44–3.75 Å
Ba ×2 at 0.4212 0.3715 0.3559; neighbours 7 I at 3.42–3.71 Å
Y ×2 at 0.9538 0.6010 0.3903; neighbours 6 I at 2.99–3.10 Å
Y ×2 at 0.4254 0.2441 0.8801; neighbours 6 I at 2.91–3.10 Å
I ×2 at 0.9711 0.7537 0.5978; neighbours 1 Y at 3.02 Å, 2 Ba at 3.68–3.71 Å
I ×2 at 0.1310 0.5104 0.1774; neighbours 1 Y at 3.10 Å, 2 Ba at 3.44–3.75 Å
I ×2 at 0.0635 0.2812 0.7779; neighbours 2 Y at 3.04–3.10 Å, 1 Ba at 3.73 Å
I ×2 at 0.2451 0.5242 0.5548; neighbours 1 Y at 2.99 Å, 2 Ba at 3.42–3.50 Å
I ×2 at 0.2898 0.1972 0.1265; neighbours 1 Y at 3.03 Å, 2 Ba at 3.48–3.50 Å
I ×2 at 0.2449 0.9891 0.4391; neighbours 1 Y at 3.01 Å, 2 Ba at 3.54–3.67 Å
I ×2 at 0.2571 0.7504 0.9544; neighbours 1 Y at 2.97 Å, 1 Ba at 3.46 Å
I ×2 at 0.4617 0.7381 0.3750; neighbours 1 Y at 2.96 Å, 1 Ba at 3.42 Å
I ×2 at 0.3279 0.0314 0.8050; neighbours 2 Y at 3.07–3.10 Å, 1 Ba at 3.59 Å
I ×2 at 0.5716 0.9562 0.1045; neighbours 1 Y at 2.91 Å, 1 Ba at 3.44 Å
Volume 297.7 Å³ per formula unit, formation energy -12.26 eV per formula unit

NaLiZrSi6O15
Space group Cmce (No. 64), 192 atoms in the conventional cell
Cell: a = 14.305 Å, b = 17.225 Å, c = 10.159 Å
Na ×8 at 0.7500 0.7859 0.2500; neighbours 6 O at 2.35–2.62 Å
Li ×8 at 0.7458 0.0000 0.5000; neighbours 4 O at 1.94 Å
Zr ×8 at 0.7500 0.0893 0.2500; neighbours 6 O at 2.06–2.10 Å
Si ×16 at 0.8915 0.6267 0.9812; neighbours 4 O at 1.59–1.63 Å
Si ×16 at 0.8913 0.1929 0.0406; neighbours 4 O at 1.59–1.62 Å
Si ×16 at 0.3891 0.0733 0.6884; neighbours 4 O at 1.59–1.63 Å
O ×16 at 0.8274 0.0775 0.4219; neighbours 1 Si at 1.59 Å, 1 Li at 1.94 Å, 1 Zr at 2.08 Å
O ×8 at 0.0000 0.8228 0.9285; neighbours 2 Si at 1.61 Å
O ×8 at 0.0000 0.4407 0.3167; neighbours 2 Si at 1.61 Å
O ×8 at 0.0000 0.3958 0.0034; neighbours 2 Si at 1.61 Å
O ×16 at 0.8285 0.6767 0.3328; neighbours 1 Si at 1.59 Å, 1 Zr at 2.06 Å, 1 Na at 2.35 Å
O ×16 at 0.3586 0.1406 0.5841; neighbours 2 Si at 1.62 Å, 1 Na at 2.62 Å
O ×16 at 0.6691 0.0032 0.3416; neighbours 1 Si at 1.59 Å, 1 Li at 1.95 Å, 1 Zr at 2.10 Å
O ×16 at 0.8763 0.7816 0.5080; neighbours 2 Si at 1.62 Å
O ×16 at 0.8595 0.8883 0.3291; neighbours 2 Si at 1.63 Å, 1 Na at 2.49 Å
Volume 312.9 Å³ per formula unit, formation energy -76.37 eV per formula unit

Na2Mn3O7
Space group P-1 (No. 2), 24 atoms in the conventional cell
Cell: a = 6.689 Å, b = 6.713 Å, c = 7.514 Å, α = 103.43 °, β = 109.38 °, γ = 111.42 °
Na ×2 at 0.2595 0.6876 0.4766; neighbours 5 O at 2.21–2.87 Å
Na ×2 at 0.3345 0.8269 0.0603; neighbours 6 O at 2.21–2.67 Å
Mn ×2 at 0.9231 0.9200 0.7790; neighbours 6 O at 1.82–2.00 Å, 2 Mn at 2.78–2.80 Å
Mn ×2 at 0.3582 0.3603 0.0813; neighbours 6 O at 1.84–2.00 Å, 2 Mn at 2.79 Å
Mn ×2 at 0.2212 0.2189 0.6415; neighbours 6 O at 1.84–2.00 Å, 2 Mn at 2.78 Å
O ×2 at 0.5477 0.3552 0.7217; neighbours 2 Mn at 1.84 Å, 2 Na at 2.30–2.36 Å
O ×2 at 0.8769 0.0565 0.5855; neighbours 3 Mn at 1.89–2.00 Å, 1 Na at 2.29 Å
O ×2 at 0.3098 0.4893 0.8652; neighbours 3 Mn at 1.90–2.00 Å, 1 Na at 2.31 Å
O ×2 at 0.8710 0.6807 0.5638; neighbours 2 Mn at 1.82 Å, 2 Na at 2.21–2.87 Å
O ×2 at 0.9710 0.7918 0.9820; neighbours 3 Mn at 1.89–2.00 Å, 1 Na at 2.21 Å
O ×2 at 0.3877 0.1990 0.2474; neighbours 2 Mn at 1.84 Å, 2 Na at 2.27–2.39 Å
O ×2 at 0.7364 0.9153 0.1522; neighbours 3 Mn at 1.95 Å, 2 Na at 2.34–2.67 Å
Volume 135.6 Å³ per formula unit, formation energy -23.45 eV per formula unit

Li7PSe6
Space group Pna2_1 (No. 33), 56 atoms in the conventional cell
Cell: a = 14.838 Å, b = 7.366 Å, c = 10.273 Å
Li ×4 at 0.8117 0.7253 0.1958; neighbours 4 Se at 2.50–2.73 Å
Li ×4 at 0.7753 0.4710 0.4838; neighbours 4 Se at 2.51–2.61 Å
Li ×4 at 0.5251 0.6588 0.3269; neighbours 4 Se at 2.57–2.91 Å
Li ×4 at 0.6067 0.5640 0.0040; neighbours 4 Se at 2.50–3.05 Å
Li ×4 at 0.5399 0.9546 0.9859; neighbours 4 Se at 2.52–2.65 Å
Li ×4 at 0.7196 0.8914 0.3802; neighbours 4 Se at 2.51–2.67 Å
Li ×4 at 0.6250 0.1567 0.1712; neighbours 4 Se at 2.53–2.61 Å
P ×4 at 0.6197 0.7305 0.6830; neighbours 4 Se at 2.19–2.21 Å
Se ×4 at 0.8715 0.7412 0.4292; neighbours 7 Li at 2.51–2.62 Å
Se ×4 at 0.7611 0.2299 0.3098; neighbours 1 P at 2.20 Å, 4 Li at 2.53–3.05 Å
Se ×4 at 0.6393 0.8031 0.1700; neighbours 7 Li at 2.50–2.65 Å
Se ×4 at 0.8882 0.9963 0.0525; neighbours 1 P at 2.19 Å, 3 Li at 2.53–2.91 Å
Se ×4 at 0.8827 0.4783 0.0642; neighbours 1 P at 2.20 Å, 3 Li at 2.50–2.52 Å
Se ×4 at 0.5017 0.7130 0.8130; neighbours 1 P at 2.21 Å, 4 Li at 2.56–2.77 Å
Volume 280.7 Å³ per formula unit, formation energy -15.72 eV per formula unit